## Crystal structures (computed, machine-learned potential, ±0.05 eV/atom)

### H2
Space group P1 (No. 1), 16 atoms in the conventional cell
Cell: a = 4.636 Å, b = 4.697 Å, c = 9.074 Å, α = 90.17 °, β = 90.02 °, γ = 90.38 °
H ×1 at 0.7017 0.7094 0.7753; neighbours 1 H at 0.74 Å
H ×1 at 0.7967 0.7914 0.2250; neighbours 1 H at 0.74 Å
H ×1 at 0.2014 0.2896 0.2245; neighbours 1 H at 0.74 Å
H ×1 at 0.2027 0.2901 0.7239; neighbours 1 H at 0.74 Å
H ×1 at 0.3006 0.7855 0.5244; neighbours 1 H at 0.74 Å
H ×1 at 0.2054 0.7065 0.9770; neighbours 1 H at 0.74 Å
H ×1 at 0.7984 0.2097 0.4747; neighbours 1 H at 0.74 Å
H ×1 at 0.7063 0.2994 0.0239; neighbours 1 H at 0.74 Å
H ×1 at 0.1981 0.7065 0.4761; neighbours 1 H at 0.74 Å
H ×1 at 0.2991 0.7982 0.0239; neighbours 1 H at 0.74 Å
H ×1 at 0.7993 0.7931 0.7267; neighbours 1 H at 0.74 Å
H ×1 at 0.7019 0.7078 0.2749; neighbours 1 H at 0.74 Å
H ×1 at 0.7013 0.2886 0.5253; neighbours 1 H at 0.74 Å
H ×1 at 0.7930 0.2059 0.9750; neighbours 1 H at 0.74 Å
H ×1 at 0.2981 0.2088 0.2742; neighbours 1 H at 0.74 Å
H ×1 at 0.2962 0.2096 0.7753; neighbours 1 H at 0.74 Å
Volume 24.7 Å³ per formula unit, formation energy -0.015 eV/atom

---

### VMnNi4Sn2
Space group R-3m (No. 166), 24 atoms in the conventional cell
Cell: a = 4.256 Å, c = 20.834 Å
Mn ×3 at 0.0000 0.0000 0.0000; neighbours 8 Ni at 2.62–2.64 Å, 6 Sn at 3.00 Å
V ×3 at 0.3333 0.6667 0.1667; neighbours 8 Ni at 2.56–2.59 Å, 6 Sn at 3.01 Å
Ni ×6 at 0.3333 0.6667 0.2897; neighbours 1 V at 2.56 Å, 4 Sn at 2.59–2.64 Å, 3 Mn at 2.62 Å, 6 Ni at 3.01–3.06 Å
Ni ×6 at 0.0000 0.0000 0.1267; neighbours 4 Sn at 2.58–2.62 Å, 3 V at 2.59 Å, 1 Mn at 2.64 Å, 6 Ni at 2.97–3.01 Å
Sn ×6 at 0.0000 0.0000 0.2504; neighbours 8 Ni at 2.58–2.64 Å, 3 Mn at 3.00 Å, 3 V at 3.01 Å
Volume 108.9 Å³ per formula unit, formation energy -0.258 eV/atom
Same arrangement of atoms: VFeCo4Ga2, CrFeCo4Al2, TiMnNi4Sn2, VMnFe4Si2

---

### Y2Fe17
Space group P6_3/mmc (No. 194), 38 atoms in the conventional cell
Cell: a = 8.492 Å, c = 8.261 Å
Y ×2 at 0.0000 0.0000 0.7500; neighbours 18 Fe at 2.99–3.29 Å, 2 Y at 4.13 Å
Y ×2 at 0.3333 0.6667 0.2500; neighbours 20 Fe at 2.94–3.21 Å
Fe ×4 at 0.3333 0.6667 0.8935; neighbours 13 Fe at 2.37–2.76 Å, 1 Y at 2.94 Å
Fe ×6 at 0.5000 0.5000 0.0000; neighbours 10 Fe at 2.45–2.60 Å, 2 Y at 3.21 Å
Fe ×12 at 0.3288 0.3711 0.7500; neighbours 11 Fe at 2.43–3.51 Å, 2 Y at 2.99–3.04 Å
Fe ×12 at 0.1659 0.8341 0.0175; neighbours 9 Fe at 2.46–2.67 Å, 3 Y at 3.11–3.29 Å
Volume 258.0 Å³ per formula unit, formation energy 0.003 eV/atom
Same arrangement of atoms: Dy2Fe17


## Crystal structures (±1.2 kcal/mol per atom)

### K2RhAuF6
Space group Fm-3m (No. 225), 40 atoms in the conventional cell
Cell: a = 8.666 Å
K ×8 at 0.7500 0.7500 0.2500; neighbours 12 F at 3.07 Å
Rh ×4 at 0.0000 0.0000 0.5000; neighbours 6 F at 1.96 Å
Au ×4 at 0.0000 0.0000 0.0000; neighbours 6 F at 2.37 Å
F ×24 at 0.7267 0.0000 0.0000; neighbours 1 Rh at 1.96 Å, 1 Au at 2.37 Å, 4 K at 3.07 Å
Volume 162.7 Å³ per formula unit, formation energy -440 kcal/mol

### Li2CuNiO4
Space group C2/c (No. 15), 32 atoms in the conventional cell
Cell: a = 8.066 Å, b = 7.760 Å, c = 5.909 Å, β = 131.51 °
Li ×4 at 0.5000 0.5000 0.0000; neighbours 4 O at 1.99–2.05 Å
Li ×4 at 0.2500 0.7500 0.5000; neighbours 6 O at 2.01–2.22 Å
Cu ×4 at 0.2500 0.2500 0.5000; neighbours 6 O at 1.84–2.44 Å
Ni ×4 at 0.0000 0.5000 0.0000; neighbours 6 O at 1.87–2.09 Å
O ×8 at 0.7243 0.0155 0.9340; neighbours 1 Cu at 1.84 Å, 2 Ni at 1.93–2.09 Å, 2 Li at 1.99–2.08 Å
O ×8 at 0.5466 0.2388 0.0482; neighbours 2 Cu at 1.84–2.44 Å, 1 Ni at 1.87 Å, 3 Li at 2.01–2.22 Å
Volume 69.2 Å³ per formula unit, formation energy -256 kcal/mol

### LaAl2
Space group Fd-3m (No. 227), 24 atoms in the conventional cell, origin choice 2
Cell: a = 8.114 Å
La ×8 at 0.6250 0.6250 0.1250; neighbours 12 Al at 3.36 Å, 4 La at 3.51 Å
Al ×16 at 0.7500 0.5000 0.7500; neighbours 6 Al at 2.87 Å, 6 La at 3.36 Å
Volume 66.8 Å³ per formula unit, formation energy -37 kcal/mol

### Na5Ce3Ti6Nb2O24
Space group P1 (No. 1), 40 atoms in the conventional cell
Cell: a = 5.418 Å, b = 5.465 Å, c = 15.402 Å, α = 90.01 °, β = 90.00 °, γ = 90.05 °
Na ×1 at 0.5019 0.0210 0.8753; neighbours 9 O at 2.36–2.89 Å
Na ×1 at 0.5008 0.0004 0.3755; neighbours 10 O at 2.37–3.03 Å
Na ×1 at 0.9960 0.4706 0.6268; neighbours 10 O at 2.39–3.04 Å
Na ×1 at 0.9959 0.4715 0.1238; neighbours 10 O at 2.39–3.04 Å
Na ×1 at 0.9921 0.5023 0.3744; neighbours 9 O at 2.31–2.96 Å
Ce ×1 at 0.0078 0.5375 0.8751; neighbours 12 O at 2.39–3.21 Å
Ce ×1 at 0.5066 0.9643 0.6286; neighbours 12 O at 2.41–3.29 Å
Ce ×1 at 0.5074 0.9635 0.1218; neighbours 12 O at 2.41–3.27 Å
Ti ×1 at 0.0118 0.0074 0.9993; neighbours 6 O at 1.89–2.03 Å
Ti ×1 at 0.0101 0.0082 0.7532; neighbours 6 O at 1.90–2.03 Å
Ti ×1 at 0.0004 0.9809 0.5042; neighbours 6 O at 1.84–2.07 Å
Ti ×1 at 0.5101 0.4934 0.7493; neighbours 6 O at 1.88–2.06 Å
Ti ×1 at 0.4875 0.4826 0.2484; neighbours 6 O at 1.82–2.11 Å
Ti ×1 at 0.5102 0.4923 1.0000; neighbours 6 O at 1.87–2.06 Å
Nb ×1 at 0.9983 0.9861 0.2558; neighbours 6 O at 1.88–2.10 Å
Nb ×1 at 0.4906 0.4842 0.4936; neighbours 6 O at 1.85–2.12 Å
O ×1 at 0.0648 0.0234 0.6261; neighbours 2 Ti at 1.92–1.98 Å, 2 Ce at 2.42–3.04 Å, 2 Na at 2.47–3.04 Å
O ×1 at 0.0663 0.0232 0.1224; neighbours 1 Ti at 1.92 Å, 1 Nb at 2.10 Å, 2 Ce at 2.41–3.05 Å, 2 Na at 2.48–3.04 Å
O ×1 at 0.2752 0.7850 0.7657; neighbours 2 Ti at 1.90–2.06 Å, 1 Na at 2.45 Å, 2 Ce at 2.60–2.64 Å
O ×1 at 0.2976 0.8038 0.4923; neighbours 1 Ti at 1.89 Å, 1 Nb at 2.04 Å, 2 Na at 2.37–2.96 Å, 1 Ce at 2.54 Å
O ×1 at 0.3005 0.8002 0.2580; neighbours 1 Nb at 1.93 Å, 1 Ti at 2.02 Å, 2 Na at 2.38–2.94 Å, 1 Ce at 2.54 Å
O ×1 at 0.2760 0.7848 0.9841; neighbours 2 Ti at 1.89–2.06 Å, 1 Na at 2.44 Å, 2 Ce at 2.60–2.65 Å
O ×1 at 0.7837 0.7276 0.5239; neighbours 1 Ti at 1.84 Å, 1 Nb at 2.12 Å, 2 Na at 2.41–2.85 Å, 1 Ce at 2.56 Å
O ×1 at 0.7757 0.7223 0.7343; neighbours 2 Ti at 1.92–2.03 Å, 1 Na at 2.46 Å, 2 Ce at 2.55–2.70 Å
O ×1 at 0.7821 0.7258 0.2257; neighbours 1 Nb at 1.90 Å, 1 Ti at 2.11 Å, 2 Na at 2.40–2.83 Å, 1 Ce at 2.54 Å
O ×1 at 0.7762 0.7221 0.0154; neighbours 2 Ti at 1.93–2.03 Å, 1 Na at 2.47 Å, 2 Ce at 2.56–2.69 Å
O ×1 at 0.5642 0.4952 0.8750; neighbours 2 Ti at 1.95 Å, 2 Ce at 2.41–3.02 Å, 2 Na at 2.61–2.89 Å
O ×1 at 0.5654 0.5073 0.3735; neighbours 1 Nb at 1.90 Å, 1 Ti at 1.98 Å, 3 Na at 2.31–2.79 Å
O ×1 at 0.4362 0.5092 0.1237; neighbours 2 Ti at 1.95 Å, 2 Na at 2.39–3.04 Å, 2 Ce at 2.51–3.01 Å
O ×1 at 0.4359 0.5099 0.6268; neighbours 1 Ti at 1.93 Å, 1 Nb at 2.08 Å, 2 Na at 2.39–3.04 Å, 2 Ce at 2.51–3.01 Å
O ×1 at 0.2121 0.2891 0.9807; neighbours 2 Ti at 1.90–1.98 Å, 2 Ce at 2.39–3.23 Å, 2 Na at 2.69 Å
O ×1 at 0.2117 0.2888 0.7686; neighbours 2 Ti at 1.90–1.99 Å, 2 Ce at 2.40–3.22 Å, 2 Na at 2.67–2.70 Å
O ×1 at 0.2101 0.2916 0.4830; neighbours 1 Nb at 1.85 Å, 1 Ti at 2.07 Å, 3 Na at 2.35–2.79 Å, 1 Ce at 3.29 Å
O ×1 at 0.2151 0.2945 0.2656; neighbours 1 Ti at 1.82 Å, 1 Nb at 2.06 Å, 3 Na at 2.36–2.80 Å, 1 Ce at 3.27 Å
O ×1 at 0.7108 0.2134 0.5172; neighbours 1 Nb at 1.94 Å, 1 Ti at 2.03 Å, 1 Ce at 2.45 Å, 2 Na at 2.68–2.72 Å
O ×1 at 0.7122 0.2177 0.7348; neighbours 2 Ti at 1.88–2.00 Å, 2 Ce at 2.41–3.21 Å, 2 Na at 2.65–2.67 Å
O ×1 at 0.7098 0.2161 0.2324; neighbours 1 Ti at 1.91 Å, 1 Nb at 2.04 Å, 1 Ce at 2.45 Å, 2 Na at 2.67–2.74 Å
O ×1 at 0.7120 0.2173 0.0148; neighbours 2 Ti at 1.87–2.00 Å, 2 Ce at 2.42–3.20 Å, 2 Na at 2.66 Å
O ×1 at 0.9361 0.9889 0.8746; neighbours 2 Ti at 1.92–1.97 Å, 1 Na at 2.36 Å, 2 Ce at 2.50–3.02 Å
O ×1 at 0.9427 0.9766 0.3762; neighbours 1 Nb at 1.88 Å, 1 Ti at 2.00 Å, 4 Na at 2.40–3.03 Å
Volume 456.1 Å³ per formula unit, formation energy -2922 kcal/mol